# Crystal structures (computed, ±1.5 kcal/mol per atom)

### U2PtC2
Space group I4/mmm (No. 139), 10 atoms in the conventional cell
Cell: a = 3.507 Å, c = 12.545 Å
U ×4 at 0.0000 0.0000 0.6489
Pt ×2 at 0.0000 0.0000 0.0000
C ×4 at 0.0000 0.0000 0.8323
Volume 77.2 Å³ per formula unit, formation energy −63 kcal/mol

### YPt3C
Space group Pm-3m (No. 221), 5 atoms in the conventional cell
Cell: a = 4.266 Å
Y ×1 at 0.0000 0.0000 0.0000
Pt ×3 at 0.0000 0.5000 0.5000
C ×1 at 0.5000 0.5000 0.5000
Volume 77.6 Å³ per formula unit, formation energy −27 kcal/mol